# Crystal structure (computed, ±0.03 eV per atom)

### SrNiNdBiO6
Space group F-43m (No. 216), 40 atoms in the conventional cell
Cell: a = 8.011 Å
Sr ×4; neighbours 12 O at 2.83 Å
Nd ×4; neighbours 12 O at 2.83 Å
Ni ×4; neighbours 6 O at 1.98 Å
Bi ×4; neighbours 6 O at 2.03 Å
O ×24; neighbours 1 Ni at 1.98 Å, 1 Bi at 2.03 Å, 2 Sr at 2.83 Å, 2 Nd at 2.83 Å
Volume 128.5 Å³ per formula unit, formation energy −20.60 eV per formula unit